## Relaxed crystal structure (calculated, ±0.05 eV/atom)

TbNbRu2
Space group Fm-3m (No. 225), 16 atoms in the conventional cell
Cell: a = 6.507 Å
Tb ×4; neighbours 8 Ru at 2.82 Å, 6 Nb at 3.25 Å, 12 Tb at 4.60 Å
Nb ×4; neighbours 8 Ru at 2.82 Å, 6 Tb at 3.25 Å
Ru ×8; neighbours 4 Nb at 2.82 Å, 4 Tb at 2.82 Å, 6 Ru at 3.25 Å
Volume 68.9 Å³ per formula unit, formation energy -0.249 eV/atom
Same arrangement of atoms: YbZrRh2, MgHfCo2, PaMn2Ga, HoRh2Zn